## Relaxed crystal structures (computed, ±3 kJ/mol per atom)

Ca2Fe2O5
Space group Fmmm (No. 69), 72 atoms in the conventional cell
Cell: a = 7.709 Å, b = 7.849 Å, c = 14.709 Å
Ca ×16 at 0.5000 0.2233 0.6438
Fe ×8 at 0.7500 0.5000 0.7500
Fe ×8 at 0.1830 0.5000 0.0000
O ×8 at 0.5000 0.5000 0.7304
O ×8 at 0.2500 0.2500 0.7500
O ×16 at 0.7971 0.5000 0.6094
O ×8 at 0.0000 0.3298 0.0000
Volume 111.3 Å³ per formula unit, formation energy −2123 kJ/mol

Na12Ca4Ta2Si6S3O36
Space group P1 (No. 1), 126 atoms in the conventional cell
Cell: a = 9.110 Å, b = 9.121 Å, c = 22.095 Å, α = 90.02 °, β = 90.01 °, γ = 119.95 °
Na: neighbours 6 to 8 O at 2.18–3.05 Å
Ca: neighbours 6 to 8 O at 2.21–3.15 Å
Ta: neighbours 6 O at 1.86–2.19 Å
Si: neighbours 4 O at 1.57–1.73 Å
S: neighbours 4 O at 1.45–1.51 Å
O: neighbours 0 to 1 Si at 1.57–1.73 Å, 0 to 2 Ca at 2.21–3.15 Å, 0 to 4 Na at 2.18–3.05 Å, 0 to 1 S at 1.45–1.51 Å, 0 to 1 Ta at 1.86–2.19 Å
Volume 795.4 Å³ per formula unit, formation energy −16113 kJ/mol